## Relaxed crystal structure (calculated, machine-learned potential, ±3 kJ/mol per atom)

### Mo2WSe4S2
Space group P3m1 (No. 156), 9 atoms in the conventional cell
Cell: a = 3.234 Å, c = 27.842 Å
Mo ×1 at 0.6667 0.3333 0.1213; neighbours 6 Se at 2.51 Å
Mo ×1 at 0.0000 0.0000 0.3469; neighbours 6 S at 2.42 Å
W ×1 at 0.6667 0.3333 0.5727; neighbours 6 Se at 2.52 Å
Se ×1 at 0.0000 0.0000 0.0611; neighbours 3 Mo at 2.51 Å
Se ×1 at 0.0000 0.0000 0.5121; neighbours 3 W at 2.52 Å
Se ×1 at 0.0000 0.0000 0.1817; neighbours 3 Mo at 2.51 Å
Se ×1 at 0.0000 0.0000 0.6333; neighbours 3 W at 2.52 Å
S ×1 at 0.6667 0.3333 0.4021; neighbours 3 Mo at 2.42 Å
S ×1 at 0.6667 0.3333 0.2917; neighbours 3 Mo at 2.42 Å
Volume 252.1 Å³ per formula unit, formation energy -650 kJ/mol